Relaxed crystal structures (calculated, ±0.03 eV per atom)

### Ag2SO4
Space group Fddd (No. 70), 56 atoms in the conventional cell
Cell: a = 5.780 Å, b = 10.255 Å, c = 12.615 Å
Ag ×16; neighbours 6 O at 2.39–2.66 Å
S ×8; neighbours 4 O at 1.48 Å
O ×32; neighbours 1 S at 1.48 Å, 3 Ag at 2.39–2.66 Å
Volume 93.5 Å³ per formula unit, formation energy -7.54 eV per formula unit

### AgSO4
Space group P-1 (No. 2), 12 atoms in the conventional cell
Cell: a = 4.601 Å, b = 4.709 Å, c = 8.101 Å, α = 74.21 °, β = 84.10 °, γ = 68.05 °
Ag ×1; neighbours 4 O at 2.11–2.14 Å
Ag ×1; neighbours 4 O at 2.10–2.12 Å
S ×2; neighbours 4 O at 1.47–1.48 Å
O ×2; neighbours 1 S at 1.47 Å, 1 Ag at 2.14 Å
O ×2; neighbours 1 S at 1.48 Å, 1 Ag at 2.11 Å
O ×2; neighbours 1 S at 1.48 Å, 1 Ag at 2.12 Å
O ×2; neighbours 1 S at 1.48 Å, 1 Ag at 2.10 Å
Volume 78.3 Å³ per formula unit, formation energy -6.09 eV per formula unit

### Ag2S2O7
Space group P-1 (No. 2), 22 atoms in the conventional cell
Cell: a = 6.730 Å, b = 6.792 Å, c = 6.892 Å, α = 86.89 °, β = 63.74 °, γ = 86.14 °
Ag ×2; neighbours 6 O at 2.44–2.68 Å
Ag ×2; neighbours 6 O at 2.44–2.51 Å
S ×2; neighbours 4 O at 1.44–1.61 Å
S ×2; neighbours 4 O at 1.44–1.64 Å
O ×2; neighbours 1 S at 1.44 Å, 2 Ag at 2.46–2.68 Å
O ×2; neighbours 1 S at 1.46 Å, 3 Ag at 2.50–2.62 Å
O ×2; neighbours 1 S at 1.44 Å, 2 Ag at 2.54–2.58 Å
O ×2; neighbours 2 S at 1.61–1.64 Å
O ×2; neighbours 1 S at 1.44 Å, 1 Ag at 2.50 Å
O ×2; neighbours 1 S at 1.44 Å, 2 Ag at 2.44–2.52 Å
O ×2; neighbours 1 S at 1.45 Å, 2 Ag at 2.44–2.48 Å
Volume 140.9 Å³ per formula unit, formation energy -13.04 eV per formula unit

### Ag2SO3
Space group P2_1/c (No. 14), 24 atoms in the conventional cell
Cell: a = 4.604 Å, b = 7.900 Å, c = 10.212 Å, β = 110.88 °
Ag ×4; neighbours 4 O at 2.25–2.47 Å
Ag ×4; neighbours 4 O at 2.38–2.73 Å, 1 S at 2.46 Å
S ×4; neighbours 3 O at 1.50–1.52 Å, 1 Ag at 2.46 Å
O ×4; neighbours 1 S at 1.52 Å, 3 Ag at 2.29–2.47 Å
O ×4; neighbours 1 S at 1.51 Å, 2 Ag at 2.25–2.38 Å
O ×4; neighbours 1 S at 1.50 Å, 3 Ag at 2.43–2.73 Å
Volume 86.8 Å³ per formula unit, formation energy -5.08 eV per formula unit

### AgSO4
Space group P2_1/c (No. 14), 96 atoms in the conventional cell
Cell: a = 15.098 Å, b = 7.512 Å, c = 10.458 Å, β = 94.61 °
Ag ×4; neighbours 6 O at 2.11–2.67 Å
Ag ×4; neighbours 6 O at 2.11–2.61 Å
Ag ×4; neighbours 5 O at 2.07–2.68 Å
Ag ×4; neighbours 6 O at 2.11–2.72 Å
S ×4; neighbours 4 O at 1.45–1.54 Å
S ×4; neighbours 4 O at 1.46–1.49 Å
S ×4; neighbours 4 O at 1.42–1.51 Å
S ×4; neighbours 4 O at 1.44–1.54 Å
O ×4; neighbours 1 S at 1.54 Å, 2 Ag at 2.15–2.18 Å
O ×4; neighbours 1 S at 1.45 Å, 2 Ag at 2.63–2.68 Å
O ×4; neighbours 1 S at 1.47 Å, 1 Ag at 2.11 Å
O ×4; neighbours 1 S at 1.46 Å, 1 Ag at 2.11 Å
O ×4; neighbours 1 S at 1.49 Å, 2 Ag at 2.14–2.51 Å
O ×4; neighbours 1 S at 1.46 Å, 1 Ag at 2.11 Å
O ×4; neighbours 1 S at 1.49 Å, 2 Ag at 2.16–2.54 Å
O ×4; neighbours 1 S at 1.46 Å, 1 Ag at 2.07 Å
O ×4; neighbours 1 S at 1.42 Å
O ×4; neighbours 1 S at 1.49 Å, 2 Ag at 2.13–2.67 Å
O ×4; neighbours 1 S at 1.51 Å, 2 Ag at 2.17–2.28 Å
O ×4; neighbours 1 S at 1.49 Å, 2 Ag at 2.11–2.61 Å
O ×4; neighbours 1 S at 1.44 Å, 1 Ag at 2.72 Å
O ×4; neighbours 1 S at 1.47 Å, 1 Ag at 2.12 Å
O ×4; neighbours 1 S at 1.47 Å, 1 Ag at 2.09 Å
O ×4; neighbours 1 S at 1.54 Å, 2 Ag at 2.17 Å
Volume 73.9 Å³ per formula unit, formation energy -5.97 eV per formula unit

### Ag6SiSO8
Space group I4_1/amd (No. 141), 64 atoms in the conventional cell
Cell: a = 6.956 Å, c = 17.776 Å
Si ×4; neighbours 4 O at 1.64 Å
Ag ×16; neighbours 4 O at 2.17–2.51 Å
Ag ×8; neighbours 4 O at 2.39–2.48 Å
S ×4; neighbours 4 O at 1.48 Å
O ×16; neighbours 1 S at 1.48 Å, 3 Ag at 2.48–2.51 Å
O ×16; neighbours 1 Si at 1.64 Å, 3 Ag at 2.17–2.39 Å
Volume 215.0 Å³ per formula unit, formation energy -18.04 eV per formula unit
Same arrangement of atoms: Ag6CrSiO8, Ag6GeSO8

### Ag8SiS2O4
Space group P-1 (No. 2), 30 atoms in the conventional cell
Cell: a = 7.504 Å, b = 8.181 Å, c = 8.398 Å, α = 108.11 °, β = 90.84 °, γ = 106.74 °
Si ×2; neighbours 4 O at 1.62–1.70 Å
Ag ×2; neighbours 1 Ag at 2.90 Å
Ag ×2; neighbours 3 O at 2.40–2.70 Å, 1 S at 2.50 Å
Ag ×2; neighbours 1 O at 2.35 Å, 1 S at 2.67 Å
Ag ×2; neighbours 2 O at 2.17–2.66 Å, 1 S at 2.39 Å
Ag ×2; neighbours 1 O at 2.31 Å, 1 S at 2.42 Å
Ag ×2; neighbours 2 O at 2.44–2.47 Å
Ag ×2; neighbours 3 O at 2.31–2.66 Å, 1 S at 2.48 Å
Ag ×2; neighbours 1 O at 2.55 Å, 2 S at 2.58–3.01 Å
S ×2; neighbours 1 O at 1.67 Å, 1 Ag at 2.39 Å
S ×2; neighbours 6 Ag at 2.42–3.01 Å
O ×2; neighbours 1 Si at 1.62 Å, 4 Ag at 2.31–2.66 Å
O ×2; neighbours 1 S at 1.67 Å, 1 Si at 1.70 Å, 2 Ag at 2.52–2.70 Å
O ×2; neighbours 1 Si at 1.62 Å, 3 Ag at 2.31–2.47 Å
O ×2; neighbours 1 Si at 1.62 Å, 4 Ag at 2.17–2.66 Å
Volume 233.1 Å³ per formula unit, formation energy -9.61 eV per formula unit

### Ag4TeSO4
Space group P2_13 (No. 198), 40 atoms in the conventional cell
Cell: a = 8.649 Å
Ag ×4; neighbours 3 O at 2.36 Å
Ag ×12; neighbours 2 O at 2.41–2.64 Å, 2 Te at 2.76–2.80 Å
Te ×4; neighbours 6 Ag at 2.76–2.80 Å
S ×4; neighbours 4 O at 1.46–1.49 Å
O ×12; neighbours 1 S at 1.49 Å, 2 Ag at 2.36–2.41 Å
O ×4; neighbours 1 S at 1.46 Å, 3 Ag at 2.64 Å
Volume 161.8 Å³ per formula unit, formation energy -7.93 eV per formula unit

### AgSbO3
Space group P1 (No. 1), 60 atoms in the conventional cell
Cell: a = 8.135 Å, b = 8.222 Å, c = 12.999 Å, α = 90.98 °, β = 91.01 °, γ = 110.28 °
Ag ×1 at 0.8215 0.4808 0.5061
Ag ×1 at 0.6811 0.6565 0.3362
Ag ×1 at 0.8249 0.8540 0.1500
Ag ×1 at 0.2242 0.2137 0.7808
Ag ×1 at 0.2247 0.2180 0.2148
Ag ×1 at 0.4433 0.9997 0.9988
Ag ×1 at 0.4738 0.1802 0.5103
Ag ×1 at 0.7860 0.7790 0.7833
Ag ×1 at 0.1909 0.4993 0.5001
Ag ×1 at 0.0112 0.6777 0.9965
Ag ×1 at 0.5152 0.8343 0.4953
Ag ×1 at 0.9998 0.3166 0.9910
Sb ×1 at 0.3387 0.6686 0.1703
Sb ×1 at 0.9223 0.4107 0.2513
Sb ×1 at 0.8283 0.1633 0.6665
Sb ×1 at 0.5912 0.4264 0.0806
Sb ×1 at 0.9274 0.0784 0.4147
Sb ×1 at 0.4116 0.9015 0.7472
Sb ×1 at 0.5932 0.0951 0.2504
Sb ×1 at 0.0754 0.9109 0.5796
Sb ×1 at 0.4283 0.5800 0.9178
Sb ×1 at 0.1763 0.8320 0.3293
Sb ×1 at 0.0908 0.5825 0.7450
Sb ×1 at 0.6712 0.3290 0.8265
O ×1 at 0.9676 0.6170 0.3392
O ×1 at 0.3133 0.6826 0.0213
O ×1 at 0.3315 0.6895 0.3229
O ×1 at 0.1291 0.4512 0.1663
O ×1 at 0.4947 0.5369 0.1923
O ×1 at 0.4638 0.1132 0.8328
O ×1 at 0.0354 0.3087 0.3572
O ×1 at 0.8215 0.5272 0.1480
O ×1 at 0.8067 0.1746 0.5174
O ×1 at 0.8219 0.1829 0.1793
O ×1 at 0.8266 0.1890 0.8174
O ×1 at 0.1407 0.1302 0.5012
O ×1 at 0.6964 0.3221 0.3258
O ×1 at 0.6969 0.9734 0.3481
O ×1 at 0.6168 0.9499 0.6615
O ×1 at 0.4850 0.2014 0.1460
O ×1 at 0.9704 0.0160 0.6868
O ×1 at 0.0255 0.9707 0.3031
O ×1 at 0.5265 0.8027 0.8521
O ×1 at 0.3860 0.0487 0.3348
O ×1 at 0.3027 0.0170 0.6488
O ×1 at 0.3125 0.6766 0.6698
O ×1 at 0.8619 0.8534 0.4887
O ×1 at 0.1799 0.8062 0.1784
O ×1 at 0.6514 0.6456 0.0036
O ×1 at 0.1864 0.8083 0.8197
O ×1 at 0.1998 0.8167 0.4776
O ×1 at 0.1955 0.4734 0.8512
O ×1 at 0.9725 0.6825 0.6389
O ×1 at 0.5413 0.8879 0.1621
O ×1 at 0.5263 0.4705 0.8106
O ×1 at 0.8845 0.5429 0.8301
O ×1 at 0.3689 0.3685 0.0009
O ×1 at 0.6763 0.3074 0.6728
O ×1 at 0.6987 0.3202 0.9763
O ×1 at 0.0398 0.3748 0.6584
Volume 67.9 Å³ per formula unit, formation energy -5.95 eV per formula unit

### AgSbO12
Space group P1 (No. 1), 28 atoms in the conventional cell
Cell: a = 7.325 Å, b = 8.540 Å, c = 8.728 Å, α = 114.32 °, β = 103.00 °, γ = 101.81 °
Ag ×1 at 0.0124 0.0679 0.9319
Ag ×1 at 0.1604 0.1560 0.4860
Sb ×1 at 0.1006 0.7699 0.6089
Sb ×1 at 0.6008 0.8938 0.4711
O ×1 at 0.2227 0.5496 0.5698
O ×1 at 0.3457 0.1189 0.2187
O ×1 at 0.9493 0.4066 0.3132
O ×1 at 0.7083 0.4889 0.7062
O ×1 at 0.1490 0.1176 0.1954
O ×1 at 0.1141 0.5000 0.0654
O ×1 at 0.4622 0.9974 0.6433
O ×1 at 0.8779 0.3223 0.3847
O ×1 at 0.4969 0.8618 0.9475
O ×1 at 0.8744 0.7593 0.1129
O ×1 at 0.1040 0.4501 0.6156
O ×1 at 0.5482 0.2896 0.0134
O ×1 at 0.9634 0.9502 0.5382
O ×1 at 0.2806 0.8453 0.4890
O ×1 at 0.8717 0.0418 0.6728
O ×1 at 0.4981 0.5416 0.3797
O ×1 at 0.9012 0.5927 0.3706
O ×1 at 0.4315 0.1441 0.3780
O ×1 at 0.7112 0.6646 0.0851
O ×1 at 0.3964 0.3035 0.9403
O ×1 at 0.6490 0.9879 0.0454
O ×1 at 0.7475 0.3707 0.7345
O ×1 at 0.2159 0.6154 0.0456
O ×1 at 0.6067 0.6926 0.5367
Volume 228.4 Å³ per formula unit, formation energy -0.17 eV per formula unit

### AgSbO3
Space group R-3 (No. 148), 30 atoms in the conventional cell
Cell: a = 5.314 Å, c = 16.595 Å
Ag ×6 at 0.3333 0.6667 0.3047
Sb ×6 at 0.6667 0.3333 0.1706
O ×18 at 0.3265 0.2769 0.2336
Volume 67.6 Å³ per formula unit, formation energy -6.08 eV per formula unit
Same arrangement of atoms: NaFeO3, NaSbO3

### AgSbO3
Space group Fd-3m (No. 227), 80 atoms in the conventional cell, origin choice 2
Cell: a = 10.217 Å
Ag ×16 at 0.0000 0.7500 0.7500
Sb ×16 at 0.0000 0.2500 0.7500
O ×48 at 0.8750 0.3750 0.0745
Volume 66.7 Å³ per formula unit, formation energy -6.17 eV per formula unit
Same arrangement of atoms: NaTaO3, AgRuO3, TlTaO3

### AgSbO12
Space group P1 (No. 1), 28 atoms in the conventional cell
Cell: a = 5.992 Å, b = 9.389 Å, c = 9.476 Å, α = 89.52 °, β = 89.57 °, γ = 89.95 °
Ag ×1 at 0.9976 0.9987 0.9979
Ag ×1 at 0.5038 0.5015 0.5021
Sb ×1 at 0.4975 0.9982 0.9986
Sb ×1 at 0.0037 0.5027 0.5024
O ×1 at 0.1492 0.3140 0.1843
O ×1 at 0.1533 0.6818 0.8152
O ×1 at 0.6195 0.3608 0.9060
O ×1 at 0.3821 0.0918 0.3603
O ×1 at 0.6186 0.6369 0.0965
O ×1 at 0.3837 0.9095 0.6394
O ×1 at 0.8419 0.1845 0.6778
O ×1 at 0.8473 0.8150 0.3193
O ×1 at 0.0425 0.6287 0.9085
O ×1 at 0.0377 0.3681 0.0930
O ×1 at 0.4617 0.5749 0.1486
O ×1 at 0.5421 0.8565 0.5805
O ×1 at 0.4619 0.4216 0.8548
O ×1 at 0.5388 0.1497 0.4148
O ×1 at 0.9558 0.9110 0.3675
O ×1 at 0.9560 0.0911 0.6286
O ×1 at 0.2723 0.8848 0.0849
O ×1 at 0.2748 0.1121 0.9123
O ×1 at 0.7819 0.4478 0.3722
O ×1 at 0.2286 0.6341 0.4474
O ×1 at 0.7779 0.5572 0.6322
O ×1 at 0.2266 0.3707 0.5576
O ×1 at 0.7203 0.0841 0.1106
O ×1 at 0.7229 0.9122 0.8866
Volume 266.5 Å³ per formula unit, formation energy -1.24 eV per formula unit

### AgWSbO7
Space group Ima2 (No. 46), 40 atoms in the conventional cell
Cell: a = 7.177 Å, b = 10.182 Å, c = 7.298 Å
Ag ×4 at 0.2500 0.2519 0.2588
Sb ×4 at 0.0000 0.5000 0.0065
W ×4 at 0.7500 0.2625 0.7210
O ×4 at 0.7500 0.6654 0.5098
O ×4 at 0.2500 0.0768 0.5027
O ×4 at 0.2500 0.6863 0.4927
O ×8 at 0.5601 0.3683 0.1911
O ×8 at 0.9385 0.3736 0.8123
Volume 133.3 Å³ per formula unit, formation energy -12.81 eV per formula unit